# Crystal structures of ScCu3 (computed, machine-learned potential, ±0.6 kcal/mol)

1) I4/mmm, 56.3 Å³ per formula unit, relative energy 0.0 kcal/mol
   Sc: 14 Cu at 2.69–3.71 Å, 4 Sc at 3.90 Å
   Cu: 8 Cu at 2.69–2.76 Å, 4 Sc at 2.69 Å
   Cu: 8 Cu at 2.69 Å, 6 Sc at 2.76–3.71 Å
2) Fm-3m, 56.6 Å³ per formula unit, relative energy 1.3 kcal/mol
   Sc: 14 Cu at 2.64–3.05 Å
   Cu: 8 Cu at 2.64 Å, 6 Sc at 3.05 Å
   Cu: 4 Sc at 2.64 Å, 10 Cu at 2.64–3.05 Å

# Crystal structures of ScCuGe (±1.9 kJ/mol)

A) P-62m, 48.0 Å³ per formula unit, energy above the lowest 0.0 kJ/mol
   Sc: 5 Ge at 2.76–2.78 Å, 6 Cu at 2.90–3.12 Å, 6 Sc at 3.34–3.95 Å
   Cu: 4 Ge at 2.51–2.53 Å, 2 Cu at 2.73 Å, 6 Sc at 2.90–3.12 Å
   Ge: 3 Cu at 2.51 Å, 6 Sc at 2.76 Å
   Ge: 6 Cu at 2.53 Å, 3 Sc at 2.78 Å
B) P-62m, 48.4 Å³ per formula unit, energy above the lowest 57.3 kJ/mol
   Sc: 5 Cu at 2.65–2.78 Å, 6 Ge at 2.92–3.00 Å, 6 Sc at 3.55–3.76 Å
   Cu: 3 Ge at 2.47 Å, 6 Sc at 2.78 Å
   Cu: 6 Ge at 2.60 Å, 3 Sc at 2.65 Å
   Ge: 4 Cu at 2.47–2.60 Å, 6 Sc at 2.92–3.00 Å

# Crystal structures of ScFeSi2 (±3 kJ/mol)

a) Cmce, 56.3 Å³ per formula unit, energy above the lowest 2.6 kJ/mol
   Sc: 7 to 8 Si at 2.70–2.88 Å, 4 to 5 Fe at 2.93–3.17 Å, 4 to 5 Sc at 3.21–4.08 Å
   Fe: 6 Si at 2.30–2.49 Å, 0 to 2 Fe at 2.53 Å, 4 to 6 Sc at 2.93–3.17 Å
   Si: 0 to 2 Si at 2.35–2.60 Å, 2 to 4 Fe at 2.30–2.49 Å, 3 to 6 Sc at 2.70–2.88 Å

b) Pbam, 56.3 Å³ per formula unit, energy above the lowest 0.0 kJ/mol
   Sc: 7 to 8 Si at 2.69–2.86 Å, 4 to 6 Fe at 2.91–3.09 Å, 4 to 5 Sc at 3.24–3.93 Å
   Fe: 6 Si at 2.28–2.51 Å, 1 to 2 Fe at 2.66 Å, 4 to 5 Sc at 2.91–3.09 Å
   Si: 0 to 1 Si at 2.36–2.56 Å, 2 to 4 Fe at 2.28–2.51 Å, 2 to 6 Sc at 2.69–2.86 Å

# Crystal structures of ScGa2 (±0.5 kcal/mol)

a) Cmmm, 52.7 Å³ per formula unit, relative energy 1.7 kcal/mol; a = 4.075 Å, b = 12.558 Å, c = 4.122 Å
   Sc (0.000, 0.347, 0.000): 10 Ga at 2.80–2.97 Å, 7 Sc at 3.17–4.12 Å
   Ga (0.500, 0.323, 0.500): 6 Ga at 2.75–3.03 Å, 6 Sc at 2.91–2.97 Å
   Ga (0.500, 0.000, 0.500): 4 Sc at 2.82 Å, 8 Ga at 2.90–3.01 Å
   Ga (0.500, 0.500, 0.000): 4 Sc at 2.80 Å, 8 Ga at 2.90–3.03 Å

b) Imma, 53.1 Å³ per formula unit, relative energy 0.0 kcal/mol; a = 4.104 Å, b = 6.559 Å, c = 7.885 Å
   Sc (0.000, 0.750, 0.942): 12 Ga at 2.93–3.42 Å, 6 Sc at 3.40–4.10 Å
   Ga (0.500, 0.456, 0.841): 4 Ga at 2.50–2.70 Å, 6 Sc at 2.93–3.42 Å